# Polymorphs of Sr2As2O7 (calculated, ±7 kJ/mol)

A) P4_3, 159.8 Å³ per formula unit, energy above the lowest 0.0 kJ/mol; a = 7.080 Å, c = 25.507 Å
   Sr: 7 to 9 O at 2.48–3.20 Å
   As: 4 O at 1.64–1.78 Å
   O: 1 to 2 As at 1.64–1.78 Å, 1 to 3 Sr at 2.48–3.20 Å
B) P4_1, 159.8 Å³ per formula unit, energy above the lowest 0.0 kJ/mol; a = 7.080 Å, c = 25.507 Å
   Sr: 7 to 9 O at 2.48–3.20 Å
   As: 4 O at 1.64–1.78 Å
   O: 1 to 2 As at 1.64–1.78 Å, 1 to 3 Sr at 2.48–3.20 Å

---

# Lowest-energy products of mixtures of solids, 0 K

As2Te3 + 3 Pb -> 2 As + 3 PbTe
Formation energies (kcal/mol): As2Te3 -1; Pb 0; As 0; PbTe -16.
ΔE = 2×(0) + 3×(-16) − 1×(-1) − 3×(0) = -47 ± 7 kcal/mol

3 Rb2S + 2 Ac -> 6 Rb + Ac2S3
Formation energies (kcal/mol): Rb2S -84; Ac 0; Rb 0; Ac2S3 -287.
ΔE = 6×(0) + 1×(-287) − 3×(-84) − 2×(0) = -35 ± 20 kcal/mol

3 RuS2 + 4 Tm -> 3 Ru + 2 Tm2S3
Formation energies (kcal/mol): RuS2 -48.4; Tm 0.0; Ru 0.0; Tm2S3 -272.7.
ΔE = 3×(0.0) + 2×(-272.7) − 3×(-48.4) − 4×(0.0) ≈ -400 ± 10 kcal/mol

---

As2Te3 + 3 Hg ⟶ 2 As + 3 HgTe   -1.18 ± 0.3 eV
6 K2O + 3 Sn ⟶ 3 K + KSn + 2 K4SnO3   -3.44 ± 0.4 eV
GeO2 + 2 K2O ⟶ K4GeO4   -3.99 ± 0.15 eV
15 SiTe2 + 15 Ir ⟶ 14 Te + 3 Ir3Si5 + 2 Ir3Te8   -21.48 ± 1.5 eV

---

2 As2Te3 + 4 Dy -> As + DyTe3 + 3 DyAsTe
Formation energies (kcal/mol): As2Te3 -1; Dy 0; As 0; DyTe3 -101; DyAsTe -96.
ΔE = 1×(0) + 1×(-101) + 3×(-96) − 2×(-1) − 4×(0) = -387 ± 12 kcal/mol

Tm2Te3 + Ga2Te3: no products of lower energy found

Rh2O3 + As2O5 -> 2 RhAsO4
Formation energies (kcal/mol): Rh2O3 -98.8; As2O5 -218.1; RhAsO4 -164.4.
ΔE = 2×(-164.4) − 1×(-98.8) − 1×(-218.1) ≈ -12 ± 5 kcal/mol

La2Te3 + Nd2Te3: no products of lower energy found

Cr2Se3 + WSe2: no products of lower energy found

PF5 + 5 Na -> P + 5 NaF
Formation energies (kcal/mol): PF5 -387.7; Na 0.0; P 0.0; NaF -137.7.
ΔE = 1×(0.0) + 5×(-137.7) − 1×(-387.7) − 5×(0.0) ≈ -301 ± 5 kcal/mol

2 CuO + 3 Rb -> Cu + Rb3CuO2
Formation energies (kcal/mol): CuO -37; Rb 0; Cu 0; Rb3CuO2 -167.
ΔE = 1×(0) + 1×(-167) − 2×(-37) − 3×(0) = -93 ± 3 kcal/mol

CrF3 + Ru: no products of lower energy found

ErN + Lu -> Er + LuN
Formation energies (kcal/mol): ErN -90; Lu 0; Er 0; LuN -92.
ΔE = 1×(0) + 1×(-92) − 1×(-90) − 1×(0) = -2 ± 6 kcal/mol

Li2S + Er: no products of lower energy found

---

2 As2Te3 + 3 Ti → 4 As + 3 TiTe2
Formation energies (kcal/mol): As2Te3 -0.9; Ti 0.0; As 0.0; TiTe2 -55.4.
ΔE = 4×(0.0) + 3×(-55.4) − 2×(-0.9) − 3×(0.0) ≈ -164 ± 11 kcal/mol

2 PbSe2 + Y2Se3 → Se + 2 PbSe + 2 YSe2
Formation energies (kcal/mol): PbSe2 -22; Y2Se3 -253; Se 0; PbSe -23; YSe2 -127.
ΔE = 1×(0) + 2×(-23) + 2×(-127) − 2×(-22) − 1×(-253) = -3 ± 10 kcal/mol

Ho2Te3 + HgTe: no products of lower energy found

SiBr4 + TcBr4: no products of lower energy found

HfSe2 + Bi: no products of lower energy found

CoCl2 + Hg2Cl2: no products of lower energy found

Tl2S + Be → 2 Tl + BeS
Formation energies (kcal/mol): Tl2S -20.1000; Be 0.0000; Tl 0.0000; BeS -61.5906.
ΔE = 2×(0.0000) + 1×(-61.5906) − 1×(-20.1000) − 1×(0.0000) ≈ -41 ± 3 kcal/mol

EuCl3 + PrCl3: no products of lower energy found

---

# Polymorphs of As2Te4SO2F12 (±14 kJ/mol)

A) Pnma, 397.6 Å³ per formula unit, energy above the lowest 4.1 kJ/mol
   Te: 2 Te at 2.66–2.70 Å
   As: 6 F at 1.72–1.74 Å
   S: 2 O at 1.43 Å
   O: 1 S at 1.43 Å
   F: 1 As at 1.72–1.74 Å

B) P2_1/c, 380.7 Å³ per formula unit, energy above the lowest 0.0 kJ/mol
   Te: 2 Te at 2.67–2.69 Å
   As: 6 F at 1.72–1.75 Å
   S: 2 O at 1.43 Å
   O: 1 S at 1.43 Å
   F: 1 As at 1.72–1.75 Å

---

# Polymorphs of HAsTeO5 (±7 meV/atom)

a) P2_1/c, 99.8 Å³ per formula unit, energy above the lowest 4 meV/atom; a = 7.265 Å, b = 5.990 Å, c = 9.398 Å, β = 102.6 °
   Te (0.879, 0.125, 0.089): 5 O at 1.91–2.19 Å
   As (0.298, 0.368, 0.084): 4 O at 1.67–1.70 Å
   H (0.430, 0.327, 0.325): 1 O at 0.98 Å
   O (0.918, 0.113, 0.895): 2 Te at 1.91–2.03 Å
   O (0.312, 0.607, 0.996): 1 As at 1.67 Å, 1 Te at 2.16 Å
   O (0.092, 0.355, 0.142): 1 As at 1.70 Å, 1 Te at 2.05 Å
   O (0.321, 0.150, 0.977): 1 As at 1.68 Å, 1 Te at 2.19 Å
   O (0.475, 0.367, 0.237): 1 H at 0.98 Å, 1 As at 1.70 Å
b) P2_1/c, 101.6 Å³ per formula unit, energy above the lowest 0 meV/atom; a = 6.267 Å, b = 4.694 Å, c = 13.848 Å, β = 94.0 °
   Te (0.644, 0.349, 0.823): 5 O at 1.88–2.36 Å
   As (0.853, 0.158, 0.615): 4 O at 1.66–1.72 Å
   H (0.750, 0.594, 0.556): 1 O at 1.00 Å
   O (0.105, 0.071, 0.596): 1 As at 1.67 Å, 1 Te at 2.14 Å
   O (0.860, 0.324, 0.725): 1 As at 1.72 Å, 1 Te at 1.98 Å
   O (0.566, 0.725, 0.788): 2 Te at 1.88–2.04 Å
   O (0.686, 0.883, 0.605): 1 As at 1.66 Å, 1 Te at 2.36 Å
   O (0.766, 0.399, 0.529): 1 H at 1.00 Å, 1 As at 1.70 Å

---

# Lowest-energy products of mixtures of solids, 0 K

As2Te3 + Li2Te: no products of lower energy found

YbBr3 + SbBr3: no products of lower energy found

TbBr3 + IrBr3: no products of lower energy found

5 TiTe2 + 5 Pu = Pu2Te3 + 3 PuTe + Ti5Te4
Formation energies (eV): TiTe2 -2.403; Pu 0.000; Pu2Te3 -7.236; PuTe -2.891; Ti5Te4 -7.235.
ΔE = 1×(-7.236) + 3×(-2.891) + 1×(-7.235) − 5×(-2.403) − 5×(0.000) ≈ -11.13 ± 0.8 eV

3 RuF4 + 4 Cr = 3 Ru + 4 CrF3
Formation energies (eV): RuF4 -8.23; Cr 0.00; Ru 0.00; CrF3 -11.90.
ΔE = 3×(0.00) + 4×(-11.90) − 3×(-8.23) − 4×(0.00) = -22.91 ± 0.4 eV

MoCl4 + CrCl3: no products of lower energy found

GeTe + CaTe: no products of lower energy found

DyN + PmN: no products of lower energy found

---

As2Te3 + CaTe: no products of lower energy found
NdF3 + MnF4: no products of lower energy found
GeF4 + ScF3: no products of lower energy found
InI3 + 3 K -> In + 3 KI   -762 ± 13 kJ/mol
AlCl3 + Co: no products of lower energy found
SiTe2 + Hf -> Si + HfTe2   -294 ± 15 kJ/mol
TbBr3 + TlBr: no products of lower energy found
SnS + PdS2 -> PdS + SnS2   -37 ± 11 kJ/mol

---

15 As2Te3 + 30 In = 30 As + In2Te5 + 4 In7Te10   -667 ± 40 kcal/mol
CuF2 + RhF3: no products of lower energy found